Relaxed crystal structures (computed, machine-learned potential, ±0.05 eV per atom)

### Rb3NaMgW2O8
Space group P1 (No. 1), 15 atoms in the conventional cell
Cell: a = 5.890 Å, b = 5.890 Å, c = 8.509 Å, α = 82.10 °, β = 81.97 °, γ = 64.27 °
Rb ×1; neighbours 8 O at 2.55–3.15 Å
Rb ×1; neighbours 10 O at 2.87–3.49 Å
Rb ×1; neighbours 8 O at 2.89–3.14 Å
Na ×1; neighbours 4 O at 2.21–2.36 Å
Mg ×1; neighbours 3 O at 1.97–2.02 Å
W ×1; neighbours 5 O at 1.78–2.38 Å
W ×1; neighbours 4 O at 1.82–1.97 Å
O ×1; neighbours 1 W at 1.80 Å, 1 Na at 2.22 Å, 4 Rb at 2.68–3.49 Å
O ×1; neighbours 1 W at 1.80 Å, 1 Na at 2.21 Å, 4 Rb at 2.69–3.45 Å
O ×1; neighbours 1 W at 1.79 Å, 1 Na at 2.23 Å, 4 Rb at 2.83–3.14 Å
O ×1; neighbours 1 W at 1.87 Å, 1 Mg at 2.02 Å, 3 Rb at 2.87–3.34 Å
O ×1; neighbours 1 W at 1.87 Å, 1 Mg at 2.02 Å, 3 Rb at 2.87–3.35 Å
O ×1; neighbours 1 Mg at 1.97 Å, 1 W at 1.97 Å, 1 Na at 2.36 Å, 3 Rb at 3.03–3.15 Å
O ×1; neighbours 1 W at 1.78 Å, 2 Rb at 2.55–3.12 Å
O ×1; neighbours 2 W at 1.82–2.38 Å, 3 Rb at 2.89–3.15 Å
Volume 262.4 Å³ per formula unit, formation energy -31.01 eV per formula unit

### ScN3F6
Space group P1 (No. 1), 10 atoms in the conventional cell
Cell: a = 3.909 Å, b = 5.893 Å, c = 7.152 Å, α = 73.31 °, β = 87.00 °, γ = 78.64 °
Sc ×1; neighbours 5 F at 1.84–2.31 Å
N ×1; neighbours 1 N at 1.20 Å, 1 F at 1.36 Å
N ×1; neighbours 1 N at 1.20 Å, 1 F at 1.46 Å
N ×1; neighbours 1 F at 1.30 Å
F ×1; neighbours 1 N at 1.46 Å, 1 Sc at 2.31 Å
F ×1; neighbours 1 Sc at 1.86 Å
F ×1; neighbours 1 Sc at 1.84 Å
F ×1; neighbours 1 N at 1.36 Å
F ×1; neighbours 1 N at 1.30 Å
F ×1; neighbours 2 Sc at 2.03 Å
Volume 154.7 Å³ per formula unit, formation energy -12.49 eV per formula unit

### La3Al5O12
Space group Ia-3d (No. 230), 160 atoms in the conventional cell
Cell: a = 12.354 Å
La ×24; neighbours 8 O at 2.41–2.58 Å
Al ×24; neighbours 4 O at 1.78 Å
Al ×16; neighbours 6 O at 1.95 Å
O ×96; neighbours 2 Al at 1.78–1.95 Å, 2 La at 2.41–2.58 Å
Volume 235.7 Å³ per formula unit, formation energy -71.99 eV per formula unit

### CaOsN2
Space group R-3m (No. 166), 12 atoms in the conventional cell
Cell: a = 3.199 Å, c = 15.484 Å
Ca ×3; neighbours 6 N at 2.40 Å
Os ×3; neighbours 6 N at 2.12 Å
N ×6; neighbours 3 Os at 2.12 Å, 3 Ca at 2.40 Å
Volume 45.8 Å³ per formula unit, formation energy -0.59 eV per formula unit

### W2Co3P
Space group P6_3/mmc (No. 194), 12 atoms in the conventional cell
Cell: a = 4.736 Å, c = 7.264 Å
Co ×6; neighbours 2 P at 2.28 Å, 4 Co at 2.34–2.39 Å, 6 W at 2.66–2.72 Å
P ×2; neighbours 6 Co at 2.28 Å, 6 W at 2.77 Å
W ×4; neighbours 9 Co at 2.66–2.72 Å, 4 W at 2.69–2.89 Å, 3 P at 2.77 Å
Volume 70.5 Å³ per formula unit, formation energy -1.54 eV per formula unit

### LaNiAl
Space group Pnma (No. 62), 24 atoms in the conventional cell
Cell: a = 7.162 Å, b = 4.204 Å, c = 15.962 Å
La ×4; neighbours 6 Ni at 2.91–4.00 Å, 6 Al at 3.22–3.37 Å, 6 La at 3.54–4.20 Å
La ×4; neighbours 6 Ni at 2.77–3.97 Å, 6 Al at 3.24–3.34 Å, 6 La at 3.61–4.20 Å
Al ×4; neighbours 4 Ni at 2.58–2.89 Å, 1 Al at 2.80 Å, 7 La at 3.24–3.37 Å
Al ×4; neighbours 4 Ni at 2.53–2.69 Å, 3 Al at 2.80–2.85 Å, 5 La at 3.22–3.34 Å
Ni ×4; neighbours 5 Al at 2.53–2.61 Å, 6 La at 2.77–4.00 Å
Ni ×4; neighbours 3 Al at 2.69–2.89 Å, 6 La at 2.91–3.03 Å
Volume 60.1 Å³ per formula unit, formation energy -1.51 eV per formula unit

### Na4GaTa3Si5SO24
Space group P1 (No. 1), 114 atoms in the conventional cell
Cell: a = 8.794 Å, b = 8.810 Å, c = 22.037 Å, α = 90.14 °, β = 91.27 °, γ = 119.81 °
Na: neighbours 6 to 8 O at 2.26–3.05 Å
Ta: neighbours 6 O at 1.84–2.22 Å
Ga: neighbours 5 to 6 O at 1.82–2.33 Å
Si: neighbours 4 O at 1.57–1.68 Å
S: neighbours 4 O at 1.43–1.52 Å
O: neighbours 0 to 1 S at 1.43–1.52 Å, 0 to 3 Na at 2.26–3.05 Å, 0 to 1 Ga at 1.82–2.33 Å, 0 to 1 Si at 1.57–1.68 Å, 0 to 1 Ta at 1.84–2.22 Å
Volume 493.6 Å³ per formula unit, formation energy -105.14 eV per formula unit

### K2ZrSi3O10
Space group P2_12_12_1 (No. 19), 64 atoms in the conventional cell
Cell: a = 7.120 Å, b = 10.029 Å, c = 13.268 Å
K ×4; neighbours 10 O at 2.74–3.24 Å
K ×4; neighbours 9 O at 2.77–3.39 Å
Zr ×4; neighbours 6 O at 2.04–2.11 Å
Si ×4; neighbours 4 O at 1.60–1.64 Å
Si ×4; neighbours 4 O at 1.60–1.65 Å
Si ×4; neighbours 4 O at 1.60–1.65 Å
O ×4; neighbours 1 Si at 1.61 Å, 1 Zr at 2.09 Å, 1 K at 3.13 Å
O ×4; neighbours 1 Si at 1.60 Å, 1 Zr at 2.04 Å, 1 K at 2.77 Å
O ×4; neighbours 1 Si at 1.60 Å, 1 Zr at 2.10 Å, 2 K at 2.88–3.30 Å
O ×4; neighbours 1 Si at 1.61 Å, 1 Zr at 2.11 Å, 3 K at 2.87–3.20 Å
O ×4; neighbours 1 Si at 1.60 Å, 1 Zr at 2.07 Å, 1 K at 2.74 Å
O ×4; neighbours 1 Si at 1.60 Å, 1 Zr at 2.10 Å, 2 K at 2.77–2.84 Å
O ×4; neighbours 2 Si at 1.64 Å, 2 K at 2.96–3.24 Å
O ×4; neighbours 2 Si at 1.65 Å, 2 K at 2.77–3.22 Å
O ×4; neighbours 2 Si at 1.63 Å, 2 K at 3.01–3.37 Å
O ×4; neighbours 3 K at 2.91–3.39 Å
Volume 236.8 Å³ per formula unit, formation energy -44.90 eV per formula unit

* * *

Relaxed crystal structure (±0.7 kcal/mol per atom)

### CaGa2Se4
Space group Fddd (No. 70), 224 atoms in the conventional cell, origin choice 2
Cell: a = 12.651 Å, b = 20.879 Å, c = 20.913 Å
Ca ×8 at 0.8750 0.8750 0.3750
Ca ×8 at 0.3750 0.8750 0.3750
Ca ×16 at 0.8750 0.8750 0.1228
Ga ×32 at 0.8350 0.5544 0.2503
Ga ×32 at 0.6263 0.9890 0.2506
Se ×32 at 0.4985 0.0002 0.9125
Se ×32 at 0.7484 0.7499 0.9119
Se ×32 at 0.0038 0.0928 0.2487
Se ×32 at 0.7340 0.1656 0.2514
Volume 172.6 Å³ per formula unit, formation energy -194 kcal/mol